## Relaxed crystal structures (computed, machine-learned potential, ±3 kJ/mol per atom)

Li2BiO3
Space group Pnn2 (No. 34), 24 atoms in the conventional cell
Cell: a = 5.621 Å, b = 5.722 Å, c = 9.075 Å
Li ×4; neighbours 3 O at 1.89–1.92 Å
Li ×4; neighbours 3 O at 1.85–1.93 Å
Bi ×2; neighbours 6 O at 2.28–2.45 Å
Bi ×2; neighbours 6 O at 2.05–2.13 Å
O ×4; neighbours 2 Li at 1.85–1.89 Å, 2 Bi at 2.13–2.28 Å
O ×4; neighbours 2 Li at 1.90–1.93 Å, 2 Bi at 2.12–2.36 Å
O ×4; neighbours 2 Li at 1.87–1.92 Å, 2 Bi at 2.05–2.45 Å
Volume 73.0 Å³ per formula unit, formation energy -927 kJ/mol

Li2BiO3
Space group P1 (No. 1), 24 atoms in the conventional cell
Cell: a = 5.470 Å, b = 5.925 Å, c = 10.487 Å, α = 98.62 °, β = 94.28 °, γ = 116.62 °
Li ×1; neighbours 4 O at 1.94–2.31 Å
Li ×1; neighbours 4 O at 1.97–2.04 Å
Li ×1; neighbours 4 O at 1.94–2.24 Å
Li ×1; neighbours 3 O at 1.87–1.95 Å
Li ×1; neighbours 3 O at 1.89–1.95 Å
Li ×1; neighbours 5 O at 2.05–2.42 Å
Li ×1; neighbours 4 O at 1.98–2.07 Å
Li ×1; neighbours 4 O at 1.92–2.33 Å
Bi ×1; neighbours 6 O at 2.17–2.75 Å
Bi ×1; neighbours 6 O at 2.06–2.13 Å
Bi ×1; neighbours 6 O at 2.06–2.14 Å
Bi ×1; neighbours 6 O at 2.18–2.75 Å
O ×1; neighbours 4 Li at 1.92–2.42 Å, 2 Bi at 2.08–2.67 Å
O ×1; neighbours 2 Li at 1.94 Å, 2 Bi at 2.09–2.23 Å
O ×1; neighbours 2 Li at 1.94–2.33 Å, 2 Bi at 2.14–2.19 Å
O ×1; neighbours 2 Li at 2.02–2.19 Å, 2 Bi at 2.11–2.17 Å
O ×1; neighbours 3 Li at 1.89–2.09 Å, 2 Bi at 2.06–2.75 Å
O ×1; neighbours 2 Li at 1.91–2.01 Å, 2 Bi at 2.10–2.40 Å
O ×1; neighbours 3 Li at 1.95–2.33 Å, 2 Bi at 2.11–2.42 Å
O ×1; neighbours 3 Li at 1.87–2.07 Å, 2 Bi at 2.06–2.75 Å
O ×1; neighbours 2 Li at 1.99–2.24 Å, 2 Bi at 2.10–2.18 Å
O ×1; neighbours 2 Li at 1.92–2.31 Å, 2 Bi at 2.13–2.20 Å
O ×1; neighbours 2 Li at 1.94 Å, 2 Bi at 2.09–2.26 Å
O ×1; neighbours 4 Li at 1.95–2.07 Å, 2 Bi at 2.08–2.69 Å
Volume 74.1 Å³ per formula unit, formation energy -920 kJ/mol